Relaxed crystal structures (calculated, from a machine-learned potential, ±1.2 kcal/mol per atom)

Sr2FeHfO6
Space group P-1 (No. 2), 20 atoms in the conventional cell
Cell: a = 5.542 Å, b = 5.604 Å, c = 9.605 Å, α = 74.55 °, β = 74.35 °, γ = 61.23 °
Sr ×2 at 0.3951 0.3537 0.8749
Sr ×2 at 0.8586 0.8908 0.3741
Hf ×2 at 0.7644 0.7327 0.7493
Fe ×1 at 0.5000 0.5000 0.5000
Fe ×1 at 0.0000 0.0000 0.0000
O ×2 at 0.3899 0.8127 0.8728
O ×2 at 0.8202 0.3784 0.3610
O ×2 at 0.6873 0.5821 0.6009
O ×2 at 0.1492 0.1205 0.1030
O ×2 at 0.9239 0.3255 0.8659
O ×2 at 0.3642 0.8967 0.3775
Volume 124.2 Å³ per formula unit, formation energy -677 kcal/mol

---

Sr2FeHfO6
Space group I4/m (No. 87), 20 atoms in the conventional cell
Cell: a = 5.457 Å, c = 8.322 Å
Sr ×4 at 0.0000 0.5000 0.2500
Hf ×2 at 0.5000 0.5000 0.0000
Fe ×2 at 0.5000 0.5000 0.5000
O ×8 at 0.7774 0.6944 0.5000
O ×4 at 0.0000 0.0000 0.2546
Volume 123.9 Å³ per formula unit, formation energy -677 kcal/mol

---

Hf4FeP
Space group P4/mcc (No. 124), 12 atoms in the conventional cell
Cell: a = 6.269 Å, c = 5.491 Å
Hf ×8 at 0.1725 0.6620 0.5000
Fe ×2 at 0.5000 0.5000 0.2500
P ×2 at 0.0000 0.0000 0.2500
Volume 107.9 Å³ per formula unit, formation energy -79 kcal/mol

---

Hf2ReFe
Space group Fm-3m (No. 225), 16 atoms in the conventional cell
Cell: a = 6.416 Å
Hf ×8 at 0.7500 0.2500 0.7500
Fe ×4 at 0.5000 0.5000 0.0000
Re ×4 at 0.5000 0.5000 0.5000
Volume 66.0 Å³ per formula unit, formation energy -26 kcal/mol

---

Hf2FeRh
Space group Fm-3m (No. 225), 16 atoms in the conventional cell
Cell: a = 6.401 Å
Hf ×8 at 0.2500 0.7500 0.7500
Fe ×4 at 0.5000 0.5000 0.0000
Rh ×4 at 0.5000 0.5000 0.5000
Volume 65.6 Å³ per formula unit, formation energy -53 kcal/mol

---

FeHf4S8
Space group C2/m (No. 12), 26 atoms in the conventional cell
Cell: a = 11.626 Å, b = 7.152 Å, c = 8.462 Å, β = 133.04 °
Hf ×4 at 0.7579 0.5000 0.0044
Hf ×4 at 0.0000 0.2562 0.5000
Fe ×2 at 0.0000 0.0000 0.0000
S ×4 at 0.4609 0.5000 0.6705
S ×4 at 0.4519 0.0000 0.6645
S ×8 at 0.2045 0.7538 0.1681
Volume 257.1 Å³ per formula unit, formation energy -477 kcal/mol